## Relaxed crystal structures (calculated, ±0.05 eV per atom)

LiC2NO6
Space group P1 (No. 1), 10 atoms in the conventional cell
Cell: a = 4.675 Å, b = 4.950 Å, c = 6.522 Å, α = 106.84 °, β = 97.60 °, γ = 114.27 °
Li ×1 at 0.8692 0.8889 0.8543
C ×1 at 0.7416 0.3167 0.1611
C ×1 at 0.1751 0.4974 0.7877
N ×1 at 0.4229 0.1900 0.5163
O ×1 at 0.1878 0.7595 0.8931
O ×1 at 0.2252 0.9555 0.5024
O ×1 at 0.6126 0.4701 0.1531
O ×1 at 0.4291 0.5282 0.6984
O ×1 at 0.9585 0.2241 0.7557
O ×1 at 0.8780 0.1697 0.1779
Volume 126.1 Å³ per formula unit, formation energy -12.00 eV per formula unit

DyAu2
Space group I4/mmm (No. 139), 6 atoms in the conventional cell
Cell: a = 3.668 Å, c = 8.952 Å
Dy ×2 at 0.0000 0.0000 0.0000
Au ×4 at 0.0000 0.0000 0.6672
Volume 60.2 Å³ per formula unit, formation energy -2.49 eV per formula unit
Same arrangement of atoms: GdAu2, HoAu2, ZrAu2, HoAg2

LiLuO2
Space group R-3m (No. 166), 12 atoms in the conventional cell
Cell: a = 3.265 Å, c = 14.897 Å
Li ×3 at 0.3333 0.6667 0.6667
Lu ×3 at 0.0000 0.0000 0.5000
O ×6 at 0.3333 0.6667 0.4216
Volume 45.8 Å³ per formula unit, formation energy -12.82 eV per formula unit
Same arrangement of atoms: LiTbS2, AgTmS2, U2PS, U2AsS